Crystal structures of LaH3CSO7 (computed, ±7 meV/atom)

1) P4_3, 142.7 Å³ per formula unit, energy above the lowest 0 meV/atom
   La: 9 O at 2.41–2.79 Å
   H: 0 to 1 C at 1.09 Å, 0 to 1 O at 0.97 Å
   C: 1 H at 1.09 Å, 2 O at 1.25 Å
   S: 4 O at 1.46–1.48 Å
   O: 0 to 1 S at 1.46–1.48 Å, 1 to 2 La at 2.41–2.79 Å, 0 to 1 C at 1.25 Å, 0 to 2 H at 0.97 Å
2) P4_1, 142.8 Å³ per formula unit, energy above the lowest 0 meV/atom
   La: 9 O at 2.41–2.79 Å
   H: 0 to 1 C at 1.09 Å, 0 to 1 O at 0.97 Å
   C: 1 H at 1.09 Å, 2 O at 1.25 Å
   S: 4 O at 1.46–1.48 Å
   O: 0 to 1 S at 1.46–1.48 Å, 1 to 2 La at 2.41–2.79 Å, 0 to 1 C at 1.25 Å, 0 to 2 H at 0.97 Å